## Crystal structures (calculated, ±3 kJ/mol per atom)

### Ba3Fe3O8
Space group Cm (No. 8), 56 atoms in the conventional cell
Cell: a = 9.987 Å, b = 5.653 Å, c = 13.863 Å, β = 90.39 °
Ba ×2 at 0.1653 0.5000 0.1478; neighbours 11 O at 2.66–3.10 Å
Ba ×2 at 0.1732 0.5000 0.8508; neighbours 11 O at 2.66–3.02 Å
Ba ×2 at 0.0047 0.0000 0.0002; neighbours 12 O at 2.77–3.00 Å
Ba ×2 at 0.0040 0.0000 0.5013; neighbours 10 O at 2.79–2.94 Å
Ba ×2 at 0.3319 0.0000 0.6599; neighbours 10 O at 2.73–2.94 Å
Ba ×2 at 0.3233 0.0000 0.3358; neighbours 10 O at 2.75–3.00 Å
Fe ×2 at 0.1305 0.5000 0.4091; neighbours 5 O at 1.87–2.10 Å, 1 Fe at 2.48 Å
Fe ×2 at 0.1471 0.5000 0.5880; neighbours 5 O at 1.84–1.98 Å, 1 Fe at 2.48 Å
Fe ×2 at 0.0149 0.0000 0.2375; neighbours 5 O at 1.82–2.00 Å
Fe ×2 at 0.0227 0.0000 0.7627; neighbours 5 O at 1.82–2.09 Å
Fe ×2 at 0.3493 0.0000 0.9014; neighbours 6 O at 1.96–2.09 Å, 1 Fe at 2.65 Å
Fe ×2 at 0.3372 0.0000 0.0923; neighbours 6 O at 1.86–2.11 Å, 1 Fe at 2.65 Å
O ×4 at 0.2365 0.2847 0.5066; neighbours 2 Fe at 1.89–2.10 Å, 4 Ba at 2.83–3.00 Å
O ×4 at 0.0916 0.2550 0.6656; neighbours 2 Fe at 1.84–2.09 Å, 4 Ba at 2.80–3.02 Å
O ×4 at 0.0782 0.2403 0.3338; neighbours 2 Fe at 1.87–2.00 Å, 4 Ba at 2.79–3.10 Å
O ×2 at 0.4898 0.0000 0.5004; neighbours 2 Fe at 1.90–1.98 Å, 4 Ba at 2.73–2.83 Å
O ×4 at 0.4066 0.7518 0.1766; neighbours 2 Fe at 1.95–1.97 Å, 4 Ba at 2.75–3.00 Å
O ×4 at 0.4141 0.7414 0.8184; neighbours 2 Fe at 1.91–1.97 Å, 4 Ba at 2.76–3.00 Å
O ×2 at 0.0007 0.5000 0.9965; neighbours 2 Fe at 2.00–2.11 Å, 4 Ba at 2.66–2.83 Å
O ×4 at 0.2716 0.7744 0.0062; neighbours 2 Fe at 1.86–2.09 Å, 4 Ba at 2.72–2.96 Å
O ×2 at 0.1732 0.0000 0.8377; neighbours 2 Fe at 1.82–1.96 Å, 4 Ba at 2.82–2.94 Å
O ×2 at 0.1650 0.0000 0.1642; neighbours 2 Fe at 1.82–1.99 Å, 4 Ba at 2.77–2.85 Å
Volume 195.7 Å³ per formula unit, formation energy -3080 kJ/mol

### BaFe4O7
Space group P31c (No. 159), 24 atoms in the conventional cell
Cell: a = 6.505 Å, c = 10.069 Å
Ba ×2 at 0.6667 0.3333 0.5168; neighbours 9 O at 2.60–3.32 Å
Fe ×6 at 0.8689 0.2090 0.1920; neighbours 4 O at 1.83–2.04 Å
Fe ×2 at 0.0000 0.0000 0.4496; neighbours 4 O at 1.83–1.93 Å
O ×6 at 0.9646 0.2412 0.0171; neighbours 2 Fe at 1.83–1.85 Å, 1 Ba at 2.60 Å
O ×2 at 0.0000 0.0000 0.7580; neighbours 4 Fe at 1.93–2.04 Å
O ×6 at 0.4779 0.4461 0.2341; neighbours 2 Fe at 1.83–1.85 Å, 2 Ba at 3.01–3.32 Å
Volume 184.5 Å³ per formula unit, formation energy -2079 kJ/mol

### Ba2Fe6O11
Space group Pnnm (No. 58), 76 atoms in the conventional cell
Cell: a = 5.149 Å, b = 22.940 Å, c = 8.874 Å
Ba ×4 at 0.3900 0.3595 0.0000; neighbours 9 O at 2.62–3.49 Å
Ba ×4 at 0.5290 0.6536 0.5000; neighbours 10 O at 2.73–3.29 Å
Fe ×4 at 0.5000 0.5000 0.1675; neighbours 6 O at 2.00–2.04 Å
Fe ×8 at 0.4915 0.0734 0.8221; neighbours 4 O at 1.84–1.90 Å
Fe ×2 at 0.0000 0.5000 0.0000; neighbours 6 O at 1.99–2.01 Å
Fe ×8 at 0.3853 0.2141 0.7065; neighbours 4 O at 1.84–1.87 Å
Fe ×2 at 0.5000 0.5000 0.5000; neighbours 6 O at 2.00–2.07 Å
O ×8 at 0.6784 0.0489 0.6571; neighbours 3 Fe at 1.84–2.01 Å, 1 Ba at 2.75 Å
O ×8 at 0.9741 0.7861 0.2629; neighbours 2 Fe at 1.87 Å, 2 Ba at 2.73–2.78 Å
O ×8 at 0.0095 0.3461 0.3234; neighbours 2 Fe at 1.84 Å, 3 Ba at 2.85–3.49 Å
O ×4 at 0.1776 0.4461 0.5000; neighbours 3 Fe at 1.90–2.07 Å, 1 Ba at 2.74 Å
O ×4 at 0.9382 0.2969 0.0000; neighbours 2 Fe at 1.87 Å, 3 Ba at 2.73–3.29 Å
O ×4 at 0.6700 0.4547 0.0000; neighbours 3 Fe at 1.99–2.01 Å, 1 Ba at 2.62 Å
O ×8 at 0.1449 0.0505 0.8369; neighbours 3 Fe at 1.87–2.04 Å, 1 Ba at 2.91 Å
Volume 262.1 Å³ per formula unit, formation energy -3774 kJ/mol

### Ba5Fe5O14
Space group P2_1/m (No. 11), 48 atoms in the conventional cell
Cell: a = 5.726 Å, b = 24.229 Å, c = 5.760 Å, β = 119.80 °
Ba ×4 at 0.8347 0.9612 0.1665; neighbours 12 O at 2.69–3.48 Å
Ba ×2 at 0.5588 0.7500 0.5603; neighbours 10 O at 2.79–3.19 Å
Ba ×4 at 0.1898 0.8662 0.8403; neighbours 10 O at 2.72–3.03 Å
Fe ×4 at 0.5212 0.8928 0.5064; neighbours 6 O at 1.91–2.09 Å, 1 Fe at 2.60 Å
Fe ×2 at 0.5000 0.0000 0.5000; neighbours 6 O at 1.86–1.88 Å, 2 Fe at 2.60 Å
Fe ×4 at 0.8630 0.8220 0.1805; neighbours 4 O at 1.82–1.85 Å
O ×2 at 0.7546 0.7500 0.1288; neighbours 2 Fe at 1.82 Å, 2 Ba at 2.89–3.19 Å
O ×2 at 0.1215 0.7500 0.7257; neighbours 4 Ba at 2.87–3.09 Å
O ×4 at 0.8058 0.9557 0.6539; neighbours 2 Fe at 1.86–2.08 Å, 4 Ba at 2.69–2.90 Å
O ×4 at 0.3590 0.9523 0.2043; neighbours 2 Fe at 1.88–2.09 Å, 4 Ba at 2.77–2.91 Å
O ×4 at 0.6469 0.0489 0.3530; neighbours 2 Fe at 1.88–2.09 Å, 4 Ba at 2.72–2.90 Å
O ×4 at 0.7141 0.8570 0.3566; neighbours 2 Fe at 1.83–1.91 Å, 4 Ba at 2.77–3.15 Å
O ×4 at 0.3006 0.1471 0.1581; neighbours 2 Fe at 1.85–1.94 Å, 4 Ba at 2.83–3.09 Å
O ×4 at 0.2210 0.8413 0.3407; neighbours 2 Fe at 1.84–1.95 Å, 4 Ba at 2.79–3.48 Å
Volume 346.7 Å³ per formula unit, formation energy -5223 kJ/mol

### BaFe2P4O14
Space group P-1 (No. 2), 21 atoms in the conventional cell
Cell: a = 6.145 Å, b = 6.217 Å, c = 7.816 Å, α = 96.27 °, β = 101.25 °, γ = 105.83 °
Ba ×1 at 0.0000 0.0000 0.0000; neighbours 10 O at 2.76–3.08 Å
Fe ×2 at 0.3764 0.6946 0.2272; neighbours 6 O at 1.95–2.05 Å
P ×2 at 0.5211 0.7529 0.6647; neighbours 4 O at 1.49–1.60 Å
P ×2 at 0.8170 0.5346 0.1931; neighbours 4 O at 1.51–1.59 Å
O ×2 at 0.5352 0.7699 0.4778; neighbours 1 P at 1.49 Å, 1 Fe at 1.95 Å
O ×2 at 0.5673 0.9783 0.7836; neighbours 1 P at 1.52 Å, 1 Fe at 1.98 Å, 1 Ba at 2.82 Å
O ×2 at 0.6886 0.6369 0.7586; neighbours 1 P at 1.53 Å, 1 Fe at 2.01 Å, 1 Ba at 2.76 Å
O ×2 at 0.2623 0.5995 0.6560; neighbours 2 P at 1.59 Å
O ×2 at 0.0651 0.6815 0.2675; neighbours 1 P at 1.51 Å, 1 Fe at 1.98 Å, 1 Ba at 3.08 Å
O ×2 at 0.2125 0.6446 0.9652; neighbours 1 P at 1.52 Å, 1 Fe at 2.05 Å, 1 Ba at 2.87 Å
O ×2 at 0.6675 0.6903 0.1528; neighbours 1 P at 1.52 Å, 1 Fe at 1.99 Å, 1 Ba at 2.94 Å
Volume 277.5 Å³ per formula unit, formation energy -5119 kJ/mol

### Ba2Fe3P4O18
Space group P1 (No. 1), 108 atoms in the conventional cell
Cell: a = 6.585 Å, b = 10.674 Å, c = 20.901 Å, α = 85.50 °, β = 89.52 °, γ = 89.57 °
Ba: neighbours 9 to 10 O at 2.60–3.49 Å
Fe: neighbours 6 O at 1.88–2.14 Å
P: neighbours 4 O at 1.50–1.58 Å
O: neighbours 0 to 1 P at 1.50–1.58 Å, 0 to 2 Fe at 1.88–2.14 Å, 0 to 3 Ba at 2.60–3.49 Å, 0 to 1 O at 1.21–1.33 Å
Volume 366.1 Å³ per formula unit, formation energy -6267 kJ/mol